# Relaxed crystal structures (computed, machine-learned potential, ±0.03 eV per atom)

MgZnO2
Space group R-3m (No. 166), 12 atoms in the conventional cell
Cell: a = 2.989 Å, c = 14.583 Å
Mg ×3; neighbours 6 O at 2.09 Å
Zn ×3; neighbours 6 O at 2.13 Å
O ×6; neighbours 3 Mg at 2.09 Å, 3 Zn at 2.13 Å
Volume 37.6 Å³ per formula unit, formation energy -9.70 eV per formula unit
Same arrangement of atoms: NaDySe2, CeSmO2, CaCdS2, NaNdSe2

Mg2ZnO3
Space group P-3m1 (No. 164), 6 atoms in the conventional cell
Cell: a = 2.979 Å, c = 7.281 Å
Mg ×2; neighbours 6 O at 2.09 Å
Zn ×1; neighbours 6 O at 2.13 Å
O ×2; neighbours 3 Mg at 2.09 Å, 3 Zn at 2.13 Å
O ×1; neighbours 6 Mg at 2.10 Å
Volume 56.0 Å³ per formula unit, formation energy -15.95 eV per formula unit
Same arrangement of atoms: Y3GeS2, NiMn2O3, K3BrCl2, InSn2Te3

---

# Relaxed crystal structures (±0.05 eV/atom)

### Mg2Zr5O12
Space group P-1 (No. 2), 38 atoms in the conventional cell
Cell: a = 6.040 Å, b = 6.148 Å, c = 12.363 Å, α = 99.55 °, β = 99.47 °, γ = 98.89 °
Mg ×2 at 0.4028 0.8621 0.0905; neighbours 6 O at 2.06–2.42 Å
Mg ×2 at 0.8611 0.6790 0.4538; neighbours 6 O at 2.03–2.38 Å
Zr ×2 at 0.9868 0.9928 0.2524; neighbours 6 O at 2.03–2.13 Å
Zr ×2 at 0.3209 0.6103 0.8188; neighbours 7 O at 2.07–2.45 Å
Zr ×2 at 0.3864 0.8551 0.5890; neighbours 7 O at 2.03–2.51 Å
Zr ×2 at 0.8646 0.6997 0.9487; neighbours 7 O at 2.01–2.45 Å
Zr ×2 at 0.2979 0.6141 0.3204; neighbours 7 O at 2.00–2.41 Å
O ×2 at 0.3376 0.9371 0.7882; neighbours 1 Mg at 2.06 Å, 3 Zr at 2.07–2.51 Å
O ×2 at 0.0649 0.9193 0.0900; neighbours 3 Zr at 2.09–2.45 Å, 1 Mg at 2.12 Å
O ×2 at 0.3108 0.9464 0.3087; neighbours 3 Zr at 2.05–2.11 Å
O ×2 at 0.5717 0.8129 0.9589; neighbours 2 Zr at 2.01–2.16 Å, 2 Mg at 2.06–2.17 Å
O ×2 at 0.0581 0.8906 0.5907; neighbours 1 Mg at 2.03 Å, 2 Zr at 2.03 Å
O ×2 at 0.9302 0.6814 0.7844; neighbours 4 Zr at 2.12–2.45 Å
O ×2 at 0.5782 0.8197 0.4564; neighbours 1 Mg at 2.03 Å, 3 Zr at 2.15–2.23 Å
O ×2 at 0.1715 0.5493 0.9527; neighbours 3 Zr at 2.07–2.19 Å, 1 Mg at 2.42 Å
O ×2 at 0.4112 0.5799 0.1604; neighbours 1 Mg at 2.07 Å, 3 Zr at 2.14–2.27 Å
O ×2 at 0.9107 0.6738 0.2816; neighbours 3 Zr at 2.05–2.41 Å, 1 Mg at 2.19 Å
O ×2 at 0.1866 0.5796 0.4615; neighbours 2 Zr at 2.00–2.16 Å, 2 Mg at 2.05–2.14 Å
O ×2 at 0.4479 0.5877 0.6649; neighbours 3 Zr at 2.08–2.16 Å, 1 Mg at 2.38 Å
Volume 219.3 Å³ per formula unit, formation energy -3.608 eV/atom

---

### MgZr4O9
Space group C2/m (No. 12), 56 atoms in the conventional cell
Cell: a = 32.155 Å, b = 3.401 Å, c = 5.949 Å, β = 91.56 °
Mg ×2 at 0.5000 0.5000 0.0000; neighbours 6 O at 1.99–2.14 Å
Mg ×2 at 0.5000 0.0000 0.5000; neighbours 4 O at 1.87–2.12 Å
Zr ×4 at 0.4205 0.0000 0.8199; neighbours 7 O at 2.02–2.32 Å
Zr ×4 at 0.4001 0.5000 0.3195; neighbours 7 O at 2.07–2.24 Å
Zr ×4 at 0.2062 0.0000 0.3855; neighbours 7 O at 2.05–2.30 Å
Zr ×4 at 0.1877 0.5000 0.8983; neighbours 7 O at 2.05–2.29 Å
O ×4 at 0.4389 0.5000 0.0467; neighbours 1 Mg at 1.99 Å, 3 Zr at 2.07–2.24 Å
O ×4 at 0.0170 0.5000 0.2020; neighbours 3 Mg at 1.87–2.14 Å, 1 Zr at 2.02 Å
O ×4 at 0.4346 0.0000 0.4394; neighbours 1 Mg at 2.12 Å, 3 Zr at 2.14–2.32 Å
O ×4 at 0.1061 0.0000 0.3250; neighbours 3 Zr at 2.08–2.13 Å
O ×4 at 0.2288 0.5000 0.6181; neighbours 4 Zr at 2.09–2.30 Å
O ×4 at 0.1227 0.5000 0.8967; neighbours 4 Zr at 2.09–2.24 Å
O ×4 at 0.3215 0.0000 0.7398; neighbours 3 Zr at 2.05–2.18 Å
O ×4 at 0.1654 0.0000 0.6667; neighbours 4 Zr at 2.11–2.29 Å
O ×4 at 0.2149 0.0000 0.0246; neighbours 3 Zr at 2.05–2.17 Å
Volume 162.6 Å³ per formula unit, formation energy -3.635 eV/atom

---

### Mg3ZrO4
Space group Pm-3m (No. 221), 8 atoms in the conventional cell
Cell: a = 4.380 Å
Mg ×3 at 0.0000 0.5000 0.5000; neighbours 6 O at 2.19 Å
Zr ×1 at 0.0000 0.0000 0.0000; neighbours 6 O at 2.19 Å
O ×3 at 0.5000 0.0000 0.0000; neighbours 4 Mg at 2.19 Å, 2 Zr at 2.19 Å
O ×1 at 0.5000 0.5000 0.5000; neighbours 6 Mg at 2.19 Å
Volume 84.0 Å³ per formula unit, formation energy -2.622 eV/atom

---

### MgOs
Space group Pmma (No. 51), 4 atoms in the conventional cell
Cell: a = 4.486 Å, b = 2.775 Å, c = 4.994 Å
Mg ×2 at 0.7500 0.0000 0.3512; neighbours 4 Mg at 2.69–2.77 Å, 8 Os at 2.75–2.96 Å
Os ×2 at 0.2500 0.5000 0.1248; neighbours 4 Os at 2.57–2.77 Å, 8 Mg at 2.75–2.96 Å
Volume 31.1 Å³ per formula unit, formation energy 0.391 eV/atom

---

### MgSc2Os
Space group Fm-3m (No. 225), 16 atoms in the conventional cell
Cell: a = 6.649 Å
Mg ×4 at 0.5000 0.5000 0.5000; neighbours 8 Sc at 2.88 Å, 6 Os at 3.32 Å
Sc ×8 at 0.7500 0.2500 0.7500; neighbours 4 Os at 2.88 Å, 4 Mg at 2.88 Å, 6 Sc at 3.32 Å
Os ×4 at 0.0000 0.0000 0.0000; neighbours 8 Sc at 2.88 Å, 6 Mg at 3.32 Å
Volume 73.5 Å³ per formula unit, formation energy -0.221 eV/atom

---

### MgTaOs2
Space group Fm-3m (No. 225), 16 atoms in the conventional cell
Cell: a = 6.239 Å
Mg ×4 at 0.5000 0.0000 0.0000; neighbours 8 Os at 2.70 Å, 6 Ta at 3.12 Å
Ta ×4 at 0.5000 0.0000 0.5000; neighbours 8 Os at 2.70 Å, 6 Mg at 3.12 Å
Os ×8 at 0.2500 0.7500 0.7500; neighbours 4 Ta at 2.70 Å, 4 Mg at 2.70 Å, 6 Os at 3.12 Å
Volume 60.7 Å³ per formula unit, formation energy -0.172 eV/atom